## Mixtures of solids and their lowest-energy products at 0 K (computed, machine-learned potential)

ThI4 + PdI2: no products of lower energy found
Li3N + Lu → 3 Li + LuN   -219 ± 40 kJ/mol
PdSe2 + OsSe2: no products of lower energy found
RuSe2 + OsSe2: no products of lower energy found
ThBr4 + CsBr: no products of lower energy found
CuSe + 2 Cs → Cu + Cs2Se   -332 ± 15 kJ/mol

* * *

## Median bond lengths in relaxed crystals

Th–I: neighbours 6; average length, median 3.05 Å; average length, middle 80% 3.05–3.19 Å; crystals 5; example CaThI6.

* * *

## Mixtures of solids and their lowest-energy products at 0 K

3 ThI4 + 4 Ho ⟶ 3 Th + 4 HoI3   -75 ± 9 kcal/mol
WF6 + HfF4: no products of lower energy found